## Crystal structure (calculated, from a machine-learned potential, ±3 kJ/mol per atom)

Mg6ZnCuO8
Space group P4/mmm (No. 123), 16 atoms in the conventional cell
Cell: a = 4.211 Å, c = 8.338 Å
Mg ×1 at 0.5000 0.5000 0.0000
Mg ×1 at 0.5000 0.5000 0.5000
Mg ×4 at 0.5000 0.0000 0.7477
Zn ×1 at 0.0000 0.0000 0.0000
Cu ×1 at 0.0000 0.0000 0.5000
O ×2 at 0.0000 0.0000 0.7459
O ×2 at 0.5000 0.5000 0.7502
O ×2 at 0.5000 0.0000 0.0000
O ×2 at 0.5000 0.0000 0.5000
Volume 147.8 Å³ per formula unit, formation energy -4074 kJ/mol
Same arrangement of atoms: Mg6CoBiO8, SrMg6CdO8, CaMg6CoO8, NaMg6BiO8

---

## ZnCu2RS4 (Pmn2_1), R = Si, Ge and Sn (±0.03 eV per atom)

| compound | a (Å) | b (Å) | c (Å) | R–S distance (Å) | energy of formation (eV per formula unit) |
| --- | --- | --- | --- | --- | --- |
| ZnCu2SiS4 | 7.301 | 6.441 | 6.121 | 2.12 | -5.98 |
| ZnCu2GeS4 | 7.403 | 6.498 | 6.172 | 2.22 | -4.99 |
| ZnCu2SnS4 | 7.602 | 6.618 | 6.295 | 2.40 | -4.99 |